## Crystal structure (computed, machine-learned potential, ±3 kJ/mol per atom)

Mo2O3
Space group Cmcm (No. 63), 40 atoms in the conventional cell
Cell: a = 3.302 Å, b = 9.496 Å, c = 14.700 Å
Mo ×8 at 0.5000 0.3428 0.5367; neighbours 6 O at 2.05–2.29 Å, 3 Mo at 2.60–2.65 Å
Mo ×8 at 0.0000 0.3906 0.1294; neighbours 6 O at 1.85–2.22 Å, 1 Mo at 2.60 Å
O ×4 at 0.5000 0.0000 0.0000; neighbours 6 Mo at 2.17–2.29 Å
O ×8 at 0.0000 0.0162 0.3578; neighbours 3 Mo at 2.05 Å
O ×8 at 0.5000 0.2425 0.4018; neighbours 5 Mo at 2.05–2.22 Å
O ×4 at 0.0000 0.3337 0.2500; neighbours 2 Mo at 1.85 Å
Volume 57.6 Å³ per formula unit, formation energy -694 kJ/mol

---

## Lowest-energy products of mixtures of solids, 0 K

3 MoO2 + 4 Rh2O3 → 2 Rh + 3 Rh2MoO6   -23 ± 13 kcal/mol
3 PbF4 + 4 Er → 3 Pb + 4 ErF3   -985 ± 9 kcal/mol
MgCl2 + IrCl3: no products of lower energy found

---

MoO3 + 2 Pm ⟶ Mo + Pm2O3   -11.21 ± 0.12 eV
Ce2Se3 + In: no products of lower energy found
TlF + SmF3: no products of lower energy found

---

MoO3 + GeO2: no products of lower energy found

Li2Te + Nd2Te3: no products of lower energy found

SmBr3 + AsBr3: no products of lower energy found

---

## Polymorphs of Mo9O26 (±5 kcal/mol)

1) P2/c, 492.1 Å³ per formula unit, relative energy 0.3 kcal/mol
   Mo: 6 O at 1.70–2.33 Å
   O: 2 to 3 Mo at 1.70–2.33 Å

2) P-1, 439.2 Å³ per formula unit, relative energy 3.3 kcal/mol
   Mo: 4 to 6 O at 1.66–2.41 Å
   O: 1 to 3 Mo at 1.66–2.41 Å

3) C2/c, 486.5 Å³ per formula unit, relative energy 0.0 kcal/mol
   Mo: 6 O at 1.69–2.36 Å
   O: 2 to 3 Mo at 1.69–2.36 Å

---

## Lowest-energy products of mixtures of solids, 0 K

MoO3 + 2 Ho ⟶ Mo + Ho2O3   -1135 ± 11 kJ/mol
SnBr4 + GeBr2 ⟶ GeBr4 + SnBr2   -49 ± 6 kJ/mol
OsCl4 + AcCl3: no products of lower energy found

---

MoO3 + WO3: no products of lower energy found

PbF4 + Xe: no products of lower energy found

H2S + Tm2S3: no products of lower energy found

Ce2Te3 + 2 Sc -> 2 CeTe + Sc2Te
Formation energies (kJ/mol): Ce2Te3 -851.8; Sc 0.0; CeTe -330.3; Sc2Te -266.1.
ΔE = 2×(-330.3) + 1×(-266.1) − 1×(-851.8) − 2×(0.0) ≈ -75 ± 30 kJ/mol

TmCl3 + RhCl3: no products of lower energy found

TiTe2 + IrTe2: no products of lower energy found

RbCl + Ce: no products of lower energy found

CeCl3 + Tl: no products of lower energy found

Cr2O3 + Tc2O7: no products of lower energy found

XeF6 + HfF4: no products of lower energy found

---

## Crystal structures (±5 kJ/mol per atom)

### MoO3
Space group P1 (No. 1), 100 atoms in the conventional cell
Cell: a = 10.527 Å, b = 11.733 Å, c = 13.372 Å, α = 74.52 °, β = 88.54 °, γ = 86.87 °
Mo: neighbours 4 to 6 O at 1.66–2.68 Å
O: neighbours 1 to 3 Mo at 1.66–2.68 Å, 0 to 1 O at 1.48 Å
Volume 63.6 Å³ per formula unit, formation energy -685 kJ/mol

### PrPd
Space group Cmcm (No. 63), 8 atoms in the conventional cell
Cell: a = 3.848 Å, b = 10.842 Å, c = 4.558 Å
Pr ×4 at 0.0000 0.6369 0.2500
Pd ×4 at 0.0000 0.9139 0.2500
Volume 47.5 Å³ per formula unit, formation energy -162 kJ/mol

### MgH6SiO6
Space group P2_1 (No. 4), 28 atoms in the conventional cell
Cell: a = 5.062 Å, b = 5.190 Å, c = 7.304 Å, β = 90.01 °
Mg ×2 at 0.7473 0.5013 0.7487
Si ×2 at 0.2499 0.0012 0.7495
H ×2 at 0.4899 0.8662 0.9924
H ×2 at 0.9964 0.6171 0.4897
H ×2 at 0.2764 0.4445 0.7308
H ×2 at 0.8108 0.0413 0.7862
H ×2 at 0.9112 0.1857 0.0604
H ×2 at 0.4353 0.3446 0.4504
O ×2 at 0.3747 0.0148 0.9780
O ×2 at 0.8724 0.4751 0.4788
O ×2 at 0.9111 0.2010 0.1939
O ×2 at 0.4571 0.3403 0.3175
O ×2 at 0.9514 0.1633 0.8149
O ×2 at 0.3985 0.3047 0.6994
Volume 95.9 Å³ per formula unit, formation energy -2494 kJ/mol

### HoZrOs2
Space group Fm-3m (No. 225), 16 atoms in the conventional cell
Cell: a = 6.610 Å
Ho ×4 at 0.0000 0.0000 0.5000
Zr ×4 at 0.0000 0.5000 0.5000
Os ×8 at 0.7500 0.7500 0.2500
Volume 72.2 Å³ per formula unit, formation energy -121 kJ/mol

### Tl2SiS3
Space group P-1 (No. 2), 12 atoms in the conventional cell
Cell: a = 6.542 Å, b = 6.640 Å, c = 8.322 Å, α = 111.50 °, β = 91.11 °, γ = 111.86 °
Tl ×2 at 0.6861 0.2616 0.8953
Tl ×2 at 0.9407 0.1146 0.3271
Si ×2 at 0.4540 0.5673 0.6777
S ×2 at 0.2986 0.2514 0.0982
S ×2 at 0.1272 0.4883 0.7255
S ×2 at 0.5231 0.7526 0.5040
Volume 153.5 Å³ per formula unit, formation energy -367 kJ/mol

### CuCrS2
Space group R3m (No. 160), 12 atoms in the conventional cell
Cell: a = 3.481 Å, c = 18.495 Å
Cr ×3 at 0.6667 0.3333 0.3335
Cu ×3 at 0.6667 0.3333 0.4803
S ×3 at 0.3333 0.6667 0.4101
S ×3 at 0.6667 0.3333 0.5992
Volume 64.7 Å³ per formula unit, formation energy -280 kJ/mol

### MgSb
Space group Amm2 (No. 38), 12 atoms in the conventional cell
Cell: a = 4.678 Å, b = 9.589 Å, c = 7.004 Å
Mg ×2 at 0.0000 0.5000 0.7027
Mg ×4 at 0.5000 0.7597 0.1082
Sb ×4 at 0.0000 0.6458 0.3413
Sb ×2 at 0.5000 0.5000 0.8985
Volume 52.4 Å³ per formula unit, formation energy -56 kJ/mol

### Ce3MnCu8Al24
Space group Pm-3m (No. 221), 36 atoms in the conventional cell
Cell: a = 8.418 Å
Ce ×3 at 0.0000 0.0000 0.5000
Mn ×1 at 0.5000 0.5000 0.5000
Al ×12 at 0.0000 0.3366 0.3366
Al ×12 at 0.2717 0.2717 0.5000
Cu ×8 at 0.8461 0.8461 0.8461
Volume 596.5 Å³ per formula unit, formation energy -688 kJ/mol

---

## Bond lengths by coordination number

bond	neighbours	average length, median (Å)	average length, middle 80% (Å)	crystals	example
Mo(V)–O	4	1.83	1.77–1.84	7	KMgScMo2O8
Mo(V)–O	6	1.96	1.93–1.99	35	Ba2LuMoO6

---

## T5Mo2O12, T = Eu, Tb, Dy and Er, space group C2/m (No. 12) (±0.7 kcal/mol per atom)

compound: Eu5Mo2O12, Tb5Mo2O12, Dy5Mo2O12, Er5Mo2O12
a (Å): 12.426, 12.316, 12.252, 12.145
b (Å): 5.756, 5.693, 5.688, 5.665
c (Å): 7.618, 7.519, 7.485, 7.433
β (°): 108.0, 108.0, 108.0, 108.0
volume per formula unit (Å³): 259.1, 250.7, 248.0, 243.1
T–O distance (Å): 2.28, 2.22, 2.21, 2.18
formation energy from the elements (kcal/mol): -1339, -1458, -1462, -1474